Mixtures of solids and their lowest-energy products at 0 K (calculated)

ScCl3 + Au: no products of lower energy found
CeF3 + PrF3: no products of lower energy found
HgSe + Pm2Se3: no products of lower energy found
KBr + Zr: no products of lower energy found

* * *

GdCl3 + ThCl4: no products of lower energy found

K2Te + 2 CdTe -> K2Cd2Te3
Formation energies (kJ/mol): K2Te −343.2; CdTe −102.5; K2Cd2Te3 −584.4.
ΔE = 1×(−584.4) − 1×(−343.2) − 2×(−102.5) ≈ −36 ± 20 kJ/mol

GeCl4 + 2 Zn -> Ge + 2 ZnCl2
Formation energies (kJ/mol): GeCl4 −547; Zn 0; Ge 0; ZnCl2 −420.
ΔE = 1×(0) + 2×(−420) − 1×(−547) − 2×(0) = −293 ± 13 kJ/mol

ZrI4 + AgI: no products of lower energy found

40 GeSe + 20 CeSe2 -> 19 Ge + 2 Ce10Se19 + 21 GeSe2
Formation energies (kJ/mol): GeSe −46.8; CeSe2 −568.8; Ge 0.0; Ce10Se19 −5656.8; GeSe2 −93.7.
ΔE = 19×(0.0) + 2×(−5656.8) + 21×(−93.7) − 40×(−46.8) − 20×(−568.8) ≈ −33 ± 150 kJ/mol

Na2S + Rb2S -> 2 RbNaS
Formation energies (kJ/mol): Na2S −372; Rb2S −351; RbNaS −373.
ΔE = 2×(−373) − 1×(−372) − 1×(−351) = −23 ± 13 kJ/mol

CO2 + Ta2O5: no products of lower energy found

La2O3 + As2O5 -> 2 LaAsO4
Formation energies (kJ/mol): La2O3 −1791.9; As2O5 −912.6; LaAsO4 −1582.2.
ΔE = 2×(−1582.2) − 1×(−1791.9) − 1×(−912.6) ≈ −460 ± 19 kJ/mol

2 SbF3 + 3 Ca -> 2 Sb + 3 CaF2
Formation energies (kJ/mol): SbF3 −933.29; Ca 0.00; Sb 0.00; CaF2 −1232.65.
ΔE = 2×(0.00) + 3×(−1232.65) − 2×(−933.29) − 3×(0.00) ≈ −1831 ± 20 kJ/mol

2 PbO2 + Pt -> Pb2PtO4
Formation energies (kJ/mol): PbO2 −271.6; Pt 0.0; Pb2PtO4 −632.0.
ΔE = 1×(−632.0) − 2×(−271.6) − 1×(0.0) ≈ −89 ± 13 kJ/mol

* * *

PuSe2 + Li2Se: no products of lower energy found

CaCl2 + PCl5: no products of lower energy found

3 PtF4 + 4 Er = 3 Pt + 4 ErF3
Formation energies (kcal/mol): PtF4 -144.5089; Er 0.0000; Pt 0.0000; ErF3 -408.0084.
ΔE = 3×(0.0000) + 4×(-408.0084) − 3×(-144.5089) − 4×(0.0000) ≈ -1199 ± 9 kcal/mol

Lu2O3 + ThO2: no products of lower energy found

2 GaI3 + 3 Mg = 2 Ga + 3 MgI2
Formation energies (kcal/mol): GaI3 -54; Mg 0; Ga 0; MgI2 -88.
ΔE = 2×(0) + 3×(-88) − 2×(-54) − 3×(0) = -156 ± 5 kcal/mol

2 AsCl5 + 5 Ba = 2 As + 5 BaCl2
Formation energies (kcal/mol): AsCl5 -81.8; Ba 0.0; As 0.0; BaCl2 -206.8.
ΔE = 2×(0.0) + 5×(-206.8) − 2×(-81.8) − 5×(0.0) ≈ -870 ± 8 kcal/mol

* * *

ThI4 + PtI4: no products of lower energy found
HfI4 + 2 Sr = Hf + 2 SrI2   -639 ± 13 kJ/mol
Dy2O3 + Sm2O3: no products of lower energy found
GaF3 + 3 Rb = Ga + 3 RbF   -538 ± 13 kJ/mol
2 As2O5 + 5 W = 4 As + 5 WO2   -1141 ± 40 kJ/mol
IrCl3 + Y = Ir + YCl3   -761 ± 10 kJ/mol
Sb2O3 + Al2O3: no products of lower energy found
RuBr3 + 3 K = Ru + 3 KBr   -1023 ± 13 kJ/mol
SrO + Bi: no products of lower energy found
OsCl4 + 2 Eu = Os + 2 EuCl2   -1410 ± 13 kJ/mol

* * *

Ag2Te + PdTe: no products of lower energy found

HgO + Be → Hg + BeO
Formation energies (kJ/mol): HgO -90; Be 0; Hg 0; BeO -611.
ΔE = 1×(0) + 1×(-611) − 1×(-90) − 1×(0) = -521 ± 6 kJ/mol

WCl6 + RuCl3: no products of lower energy found

* * *

YBr3 + PbBr2: no products of lower energy found
PdO + Be -> Pd + BeO   -498 ± 6 kJ/mol
11 GeTe + 11 Ce2Te3 -> 11 Ge + 2 Ce10Te19 + 2 CeTe3   -360 ± 150 kJ/mol